Relaxed crystal structure (calculated, machine-learned potential, ±0.03 eV/atom)

### CaLaCrBiO6
Space group Pc (No. 7), 20 atoms in the conventional cell
Cell: a = 5.598 Å, b = 5.815 Å, c = 9.741 Å, β = 124.52 °
Ca ×2 at 0.2318 0.8082 0.7496; neighbours 8 O at 2.34–2.89 Å
La ×2 at 0.7649 0.3066 0.7501; neighbours 9 O at 2.38–3.35 Å
Cr ×2 at 0.0006 0.2485 0.4993; neighbours 6 O at 1.98–2.00 Å
Bi ×2 at 0.5014 0.2454 0.0014; neighbours 6 O at 2.20–2.27 Å
O ×2 at 0.3372 0.7957 0.2331; neighbours 1 Cr at 1.99 Å, 1 Bi at 2.24 Å, 2 La at 2.38–3.35 Å, 1 Ca at 2.41 Å
O ×2 at 0.1224 0.0323 0.9395; neighbours 1 Cr at 1.98 Å, 1 Bi at 2.22 Å, 1 La at 2.40 Å, 2 Ca at 2.60–2.87 Å
O ×2 at 0.7700 0.0613 0.5544; neighbours 1 Cr at 1.98 Å, 1 Bi at 2.20 Å, 1 La at 2.39 Å, 2 Ca at 2.63–2.89 Å
O ×2 at 0.2330 0.5670 0.9451; neighbours 1 Cr at 1.98 Å, 1 Bi at 2.26 Å, 1 Ca at 2.36 Å, 2 La at 2.67–2.86 Å
O ×2 at 0.8831 0.5357 0.5597; neighbours 1 Cr at 2.00 Å, 1 Bi at 2.27 Å, 1 Ca at 2.38 Å, 2 La at 2.65–2.85 Å
O ×2 at 0.6554 0.2873 0.2682; neighbours 1 Cr at 1.98 Å, 1 Bi at 2.24 Å, 1 Ca at 2.34 Å, 1 La at 2.47 Å
Volume 130.6 Å³ per formula unit, formation energy −2.464 eV/atom

---

Relaxed crystal structure (±3 kJ/mol per atom)

Ba2LaBiO6
Space group Fm-3m (No. 225), 40 atoms in the conventional cell
Cell: a = 8.784 Å
Ba ×8 at 0.2500 0.2500 0.2500; neighbours 12 O at 3.11 Å
La ×4 at 0.0000 0.0000 0.5000; neighbours 6 O at 2.32 Å
Bi ×4 at 0.0000 0.0000 0.0000; neighbours 6 O at 2.07 Å
O ×24 at 0.2359 0.0000 0.0000; neighbours 1 Bi at 2.07 Å, 1 La at 2.32 Å, 4 Ba at 3.11 Å
Volume 169.5 Å³ per formula unit, formation energy -2518 kJ/mol
Same arrangement of atoms: Sr2VWO6, K2AgBiF6, Rb2NaScF6, Cs2AgYF6

---

SrCaLaBiO6 polymorphs (±1.5 kcal/mol)

1) P-1, 146.4 Å³ per formula unit, energy above the lowest 0.0 kcal/mol; a = 5.820 Å, b = 6.042 Å, c = 8.329 Å, α = 89.6 °, β = 89.9 °, γ = 90.0 °
   Sr: 8 O at 2.47–3.11 Å
   Ca: 6 O at 2.29–2.31 Å
   La: 8 O at 2.40–2.95 Å
   Bi: 6 O at 2.07–2.12 Å
   O: 1 Bi at 2.07–2.12 Å, 1 Ca at 2.29–2.31 Å, 1 to 2 La at 2.40–2.95 Å, 1 to 2 Sr at 2.47–3.11 Å
2) F-43m, 147.2 Å³ per formula unit, energy above the lowest 52.5 kcal/mol; a = 8.382 Å
   Sr: 12 O at 2.96 Å
   Ca: 6 O at 2.16 Å
   La: 12 O at 2.96 Å
   Bi: 6 O at 2.03 Å
   O: 1 Bi at 2.03 Å, 1 Ca at 2.16 Å, 2 La at 2.96 Å, 2 Sr at 2.96 Å
3) P-4n2, 145.8 Å³ per formula unit, energy above the lowest 21.1 kcal/mol; a = 5.852 Å, c = 8.512 Å
   Sr: 8 O at 2.64–2.93 Å
   Ca: 6 O at 2.20–2.27 Å
   La: 8 O at 2.49–2.93 Å
   Bi: 6 O at 2.06 Å
   O: 1 Bi at 2.06 Å, 1 Ca at 2.20–2.27 Å, 1 to 2 La at 2.49–2.93 Å, 1 to 2 Sr at 2.64–2.93 Å
4) Pc, 146.4 Å³ per formula unit, energy above the lowest 0.2 kcal/mol; a = 5.815 Å, b = 6.045 Å, c = 10.149 Å, β = 124.8 °
   Sr: 8 O at 2.48–2.97 Å
   Ca: 6 O at 2.28–2.31 Å
   La: 8 O at 2.39–3.07 Å
   Bi: 6 O at 2.08–2.10 Å
   O: 1 Bi at 2.08–2.10 Å, 1 Ca at 2.28–2.31 Å, 1 to 2 La at 2.39–3.07 Å, 1 to 2 Sr at 2.48–2.97 Å

---

Ba2LaBiO6 polymorphs

a) Pn-3, 168.2 Å³ per formula unit, energy above the lowest 3.2 kcal/mol; a = 8.762 Å; origin choice 2
   Ba (0.250, 0.250, 0.250): 12 O at 3.10 Å
   Ba (0.750, 0.750, 0.250): 12 O at 2.76–3.44 Å
   La (0.000, 0.000, 0.000): 6 O at 2.35 Å
   Bi (0.500, 0.500, 0.500): 6 O at 2.09 Å
   O (0.975, 0.029, 0.265): 1 Bi at 2.09 Å, 1 La at 2.35 Å, 4 Ba at 2.76–3.44 Å
b) C2/m, 167.1 Å³ per formula unit, energy above the lowest 0.0 kcal/mol; a = 10.642 Å, b = 6.159 Å, c = 6.235 Å, β = 125.1 °
   Ba (0.748, 0.500, 0.239): 12 O at 2.69–3.55 Å
   La (0.500, 0.500, 0.500): 6 O at 2.35 Å
   Bi (0.500, 0.000, 0.000): 6 O at 2.09 Å
   O (0.543, 0.238, 0.811): 1 Bi at 2.09 Å, 1 La at 2.35 Å, 4 Ba at 2.79–3.44 Å
   O (0.233, 0.500, 0.310): 1 Bi at 2.09 Å, 1 La at 2.36 Å, 4 Ba at 2.69–3.55 Å
c) Fm-3m, 169.5 Å³ per formula unit, energy above the lowest 6.8 kcal/mol; a = 8.784 Å
   Ba (0.250, 0.250, 0.250): 12 O at 3.11 Å
   La (0.000, 0.000, 0.500): 6 O at 2.32 Å
   Bi (0.000, 0.000, 0.000): 6 O at 2.07 Å
   O (0.236, 0.000, 0.000): 1 Bi at 2.07 Å, 1 La at 2.32 Å, 4 Ba at 3.11 Å

---

Mg14LaBi polymorphs (±2 kcal/mol)

A) P-6m2, 390.6 Å³ per formula unit, relative energy 12.1 kcal/mol
   La: 12 Mg at 3.28 Å
   Mg: 10 to 12 Mg at 3.13–3.42 Å, 0 to 2 La at 3.28 Å, 0 to 2 Bi at 3.20–3.28 Å
   Bi: 12 Mg at 3.20–3.28 Å

B) Amm2, 389.2 Å³ per formula unit, relative energy 0.0 kcal/mol
   La: 2 Bi at 3.23 Å, 10 Mg at 3.28–3.35 Å
   Mg: 8 to 12 Mg at 3.12–3.37 Å, 0 to 2 Bi at 3.21–3.36 Å, 0 to 2 La at 3.28–3.35 Å
   Bi: 10 Mg at 3.21–3.36 Å, 2 La at 3.23 Å

---

Relaxed crystal structures (±1.2 kcal/mol per atom)

Li3BiO4
Space group I-43m (No. 217), 64 atoms in the conventional cell
Cell: a = 8.626 Å
Li ×24 at 0.8813 0.1187 0.4018; neighbours 6 O at 1.96–2.48 Å
Bi ×8 at 0.6405 0.3595 0.3595; neighbours 6 O at 2.00–2.22 Å
O ×24 at 0.8708 0.3778 0.3778; neighbours 5 Li at 1.96–2.25 Å, 1 Bi at 2.00 Å
O ×8 at 0.8858 0.1142 0.1142; neighbours 3 Bi at 2.22 Å, 3 Li at 2.48 Å
Volume 80.2 Å³ per formula unit, formation energy -309 kcal/mol
Same arrangement of atoms: Li3NbO4

---

Rb3BP2
Space group C2/c (No. 15), 24 atoms in the conventional cell
Cell: a = 9.459 Å, b = 9.128 Å, c = 9.330 Å, β = 110.76 °
Rb ×8 at 0.2934 0.9495 0.5166; neighbours 2 B at 3.17–3.36 Å, 6 P at 3.39–4.00 Å, 9 Rb at 3.53–4.76 Å
Rb ×4 at 0.5000 0.3456 0.7500; neighbours 1 B at 3.40 Å, 6 P at 3.50–3.86 Å, 10 Rb at 3.53–5.45 Å
B ×4 at 0.5000 0.2823 0.2500; neighbours 2 P at 1.77 Å, 5 Rb at 3.17–3.40 Å
P ×8 at 0.6234 0.2788 0.1445; neighbours 1 B at 1.77 Å, 9 Rb at 3.39–4.00 Å
Volume 188.3 Å³ per formula unit, formation energy -69 kcal/mol

---

TbGa2
Space group P6/mmm (No. 191), 3 atoms in the conventional cell
Cell: a = 4.199 Å, c = 4.024 Å
Tb ×1 at 0.0000 0.0000 0.0000; neighbours 12 Ga at 3.15 Å, 8 Tb at 4.02–4.20 Å
Ga ×2 at 0.3333 0.6667 0.5000; neighbours 3 Ga at 2.42 Å, 6 Tb at 3.15 Å
Volume 61.5 Å³ per formula unit, formation energy -53 kcal/mol
Same arrangement of atoms: TmSi2, ErGa2, HoGa2, NdGa2

---

CaMn28
Space group I-43m (No. 217), 58 atoms in the conventional cell
Cell: a = 8.956 Å
Ca ×2 at 0.5000 0.5000 0.5000; neighbours 16 Mn at 2.84–2.90 Å
Mn ×8 at 0.8132 0.1868 0.1868; neighbours 15 Mn at 2.56–2.93 Å, 1 Ca at 2.90 Å
Mn ×24 at 0.3575 0.9657 0.6425; neighbours 15 Mn at 2.29–3.68 Å
Mn ×24 at 0.5911 0.2104 0.4089; neighbours 12 Mn at 2.29–3.68 Å, 1 Ca at 2.84 Å
Volume 359.2 Å³ per formula unit, formation energy 52 kcal/mol
Same arrangement of atoms: BaMn28

---

Fe4P3O12
Space group C2 (No. 5), 76 atoms in the conventional cell
Cell: a = 12.049 Å, b = 12.484 Å, c = 6.462 Å, β = 114.80 °
Fe ×2 at 0.5000 0.2565 0.0000; neighbours 6 O at 2.06–2.25 Å
Fe ×4 at 0.7836 0.1535 0.6275; neighbours 6 O at 1.92–2.10 Å
Fe ×2 at 0.5000 0.9962 0.5000; neighbours 4 O at 1.93–2.04 Å
Fe ×4 at 0.7877 0.8485 0.1284; neighbours 6 O at 1.94–2.19 Å
Fe ×2 at 0.5000 0.0013 0.0000; neighbours 4 O at 1.95–2.04 Å
Fe ×2 at 0.5000 0.7450 0.5000; neighbours 6 O at 2.10–2.22 Å
P ×4 at 0.2389 0.8867 0.3805; neighbours 4 O at 1.52–1.56 Å
P ×2 at 0.5000 0.7874 0.0000; neighbours 4 O at 1.54 Å
P ×4 at 0.2388 0.1129 0.8807; neighbours 4 O at 1.49–1.56 Å
P ×2 at 0.5000 0.2121 0.5000; neighbours 4 O at 1.51–1.57 Å
O ×4 at 0.3768 0.1131 0.9305; neighbours 1 P at 1.56 Å, 2 Fe at 1.95–2.25 Å
O ×4 at 0.5385 0.2789 0.7140; neighbours 1 P at 1.51 Å, 2 Fe at 2.09 Å
O ×4 at 0.8001 0.0012 0.6052; neighbours 1 P at 1.52 Å, 1 Fe at 1.92 Å
O ×4 at 0.6004 0.1296 0.5105; neighbours 1 P at 1.57 Å, 2 Fe at 2.03 Å
O ×4 at 0.8076 0.0025 0.1172; neighbours 1 P at 1.49 Å, 1 Fe at 1.94 Å
O ×4 at 0.8304 0.1669 0.3555; neighbours 1 P at 1.55 Å, 2 Fe at 2.07–2.10 Å
O ×4 at 0.7765 0.1824 0.9343; neighbours 1 P at 1.55 Å, 2 Fe at 2.05–2.19 Å
O ×4 at 0.1629 0.8386 0.1459; neighbours 1 P at 1.53 Å, 2 Fe at 2.06–2.10 Å
O ×4 at 0.2261 0.8138 0.5619; neighbours 1 P at 1.54 Å, 2 Fe at 2.10–2.12 Å
O ×4 at 0.5449 0.7169 0.2146; neighbours 1 P at 1.54 Å, 2 Fe at 2.04–2.16 Å
O ×4 at 0.4030 0.8679 0.0027; neighbours 1 P at 1.55 Å, 2 Fe at 2.04–2.10 Å
O ×4 at 0.3767 0.8860 0.4280; neighbours 1 P at 1.56 Å, 2 Fe at 1.93–2.22 Å
Volume 220.6 Å³ per formula unit, formation energy -948 kcal/mol

---

K4Pb2Br8O
Space group P-1 (No. 2), 15 atoms in the conventional cell
Cell: a = 4.468 Å, b = 8.157 Å, c = 13.301 Å, α = 89.80 °, β = 89.74 °, γ = 89.96 °
K ×2 at 0.5068 0.0882 0.6794; neighbours 7 Br at 3.23–3.82 Å, 2 O at 3.32–3.38 Å
K ×2 at 0.4962 0.4110 0.1800; neighbours 7 Br at 3.21–3.81 Å
Pb ×1 at 0.0000 0.5000 0.5000; neighbours 6 Br at 2.96–3.05 Å
Pb ×1 at 0.0000 0.0000 0.0000; neighbours 6 Br at 2.97–3.04 Å
Br ×2 at 0.0051 0.3711 0.7084; neighbours 1 Pb at 2.96 Å, 4 K at 3.22–3.24 Å
Br ×2 at 0.9958 0.1316 0.2080; neighbours 1 Pb at 2.97 Å, 4 K at 3.21–3.23 Å
Br ×2 at 0.4994 0.7420 0.5492; neighbours 2 Pb at 3.05 Å, 3 K at 3.32–3.81 Å
Br ×2 at 0.4996 0.7598 0.0495; neighbours 2 Pb at 3.04 Å, 3 K at 3.33–3.82 Å
O ×1 at 0.0000 0.0000 0.5000; neighbours 4 K at 3.32–3.38 Å
Volume 484.7 Å³ per formula unit, formation energy -444 kcal/mol

---

Li3BiO3 polymorphs (±7 meV/atom)

A) P-1, 85.6 Å³ per formula unit, energy above the lowest 0 meV/atom
   Li: 4 to 5 O at 1.87–2.33 Å
   Bi: 3 O at 2.03–2.10 Å
   O: 3 to 5 Li at 1.87–2.33 Å, 1 Bi at 2.03–2.10 Å

B) I-43m, 84.3 Å³ per formula unit, energy above the lowest 61 meV/atom
   Li: 5 O at 1.86–2.25 Å
   Bi: 3 O at 2.03 Å
   O: 5 Li at 1.86–2.25 Å, 1 Bi at 2.03 Å

C) P2_13, 88.4 Å³ per formula unit, energy above the lowest 126 meV/atom
   Li: 3 O at 1.87–2.08 Å
   Bi: 3 O at 2.08 Å
   O: 3 Li at 1.87–2.08 Å, 1 Bi at 2.08 Å

D) I4_1, 86.5 Å³ per formula unit, energy above the lowest 83 meV/atom
   Li: 3 to 4 O at 1.84–2.28 Å
   Bi: 4 to 5 O at 2.04–2.87 Å
   O: 2 to 4 Li at 1.84–2.28 Å, 1 to 2 Bi at 2.04–2.87 Å

---

Relaxed crystal structure (±3 kJ/mol per atom)

### LiBiO2
Space group P2_1/m (No. 11), 8 atoms in the conventional cell
Cell: a = 3.621 Å, b = 3.421 Å, c = 8.949 Å, β = 93.85 °
Li ×2; neighbours 4 O at 1.94–1.99 Å
Bi ×2; neighbours 5 O at 2.02–2.83 Å
O ×2; neighbours 4 Li at 1.94–1.99 Å, 1 Bi at 2.02 Å
O ×2; neighbours 4 Bi at 2.19–2.83 Å
Volume 55.3 Å³ per formula unit, formation energy -594 kJ/mol